## Crystal structures (calculated, ±0.04 eV per atom)

### Na3BaCPO7
Space group P2_1 (No. 4), 26 atoms in the conventional cell
Cell: a = 5.493 Å, b = 7.079 Å, c = 9.149 Å, β = 92.99 °
Ba ×2 at 0.9586 0.2513 0.8274; neighbours 9 O at 2.65–3.00 Å
Na ×2 at 0.0331 0.5697 0.5168; neighbours 6 O at 2.27–2.78 Å
Na ×2 at 0.5376 0.8043 0.6412; neighbours 6 O at 2.43–2.90 Å
Na ×2 at 0.4786 0.4719 0.0040; neighbours 5 O at 2.25–2.58 Å
P ×2 at 0.0420 0.7765 0.8057; neighbours 4 O at 1.53 Å
C ×2 at 0.4411 0.2339 0.6645; neighbours 3 O at 1.28–1.30 Å
O ×2 at 0.2526 0.2980 0.5925; neighbours 1 C at 1.28 Å, 3 Na at 2.35–2.48 Å, 1 Ba at 2.77 Å
O ×2 at 0.6191 0.1632 0.5972; neighbours 1 C at 1.28 Å, 3 Na at 2.32–2.61 Å, 1 Ba at 2.81 Å
O ×2 at 0.1189 0.8988 0.6775; neighbours 1 P at 1.53 Å, 3 Na at 2.27–2.78 Å, 1 Ba at 3.00 Å
O ×2 at 0.8896 0.6074 0.7472; neighbours 1 P at 1.54 Å, 2 Na at 2.30–2.54 Å, 1 Ba at 2.65 Å
O ×2 at 0.4541 0.2398 0.8067; neighbours 1 C at 1.30 Å, 2 Na at 2.44–2.58 Å, 2 Ba at 2.74–2.77 Å
O ×2 at 0.8809 0.8935 0.9062; neighbours 1 P at 1.55 Å, 1 Na at 2.25 Å, 2 Ba at 2.67–2.74 Å
O ×2 at 0.2714 0.7171 0.8980; neighbours 1 P at 1.54 Å, 3 Na at 2.27–2.90 Å, 1 Ba at 2.88 Å
Volume 177.6 Å³ per formula unit, formation energy -32.32 eV per formula unit

---

### K2AgFeF6
Space group Fm-3m (No. 225), 40 atoms in the conventional cell
Cell: a = 8.534 Å
K ×8 at 0.2500 0.7500 0.2500; neighbours 12 F at 3.03 Å
Fe ×4 at 0.0000 0.5000 0.0000; neighbours 6 F at 1.92 Å
Ag ×4 at 0.0000 0.0000 0.0000; neighbours 6 F at 2.35 Å
F ×24 at 0.0000 0.0000 0.7247; neighbours 1 Fe at 1.92 Å, 1 Ag at 2.35 Å, 4 K at 3.03 Å
Volume 155.4 Å³ per formula unit, formation energy -25.21 eV per formula unit

---

### AcOF
Space group F-43m (No. 216), 12 atoms in the conventional cell
Cell: a = 5.909 Å
Ac ×4 at 0.0000 0.5000 0.0000; neighbours 4 O at 2.56 Å, 4 F at 2.56 Å
O ×4 at 0.7500 0.7500 0.2500; neighbours 4 Ac at 2.56 Å
F ×4 at 0.2500 0.7500 0.2500; neighbours 4 Ac at 2.56 Å
Volume 51.6 Å³ per formula unit, formation energy -12.31 eV per formula unit

---

### N3S2O8
Space group P2/c (No. 13), 52 atoms in the conventional cell
Cell: a = 10.805 Å, b = 6.052 Å, c = 18.336 Å, β = 122.16 °
S ×4 at 0.1021 0.9651 0.1561; neighbours 4 O at 1.46 Å
S ×4 at 0.5975 0.4831 0.6546; neighbours 4 O at 1.47 Å
N ×4 at 0.3161 0.0771 0.4851
N ×4 at 0.1777 0.4227 0.0111
N ×2 at 0.0000 0.3789 0.2500
N ×2 at 0.5000 0.8956 0.7500
O ×4 at 0.8376 0.1324 0.8919; neighbours 1 S at 1.47 Å
O ×4 at 0.5383 0.6916 0.6079; neighbours 1 S at 1.47 Å
O ×4 at 0.5095 0.6557 0.3408; neighbours 1 S at 1.47 Å
O ×4 at 0.0439 0.1707 0.1071; neighbours 1 S at 1.47 Å
O ×4 at 0.3465 0.6102 0.3962; neighbours 1 S at 1.47 Å
O ×4 at 0.9937 0.8275 0.1599; neighbours 1 S at 1.47 Å
O ×4 at 0.7928 0.0064 0.7515; neighbours 1 S at 1.46 Å
O ×4 at 0.7059 0.5074 0.7469; neighbours 1 S at 1.47 Å
Volume 253.8 Å³ per formula unit, formation energy 9.22 eV per formula unit


## Crystal structures (±0.04 eV/atom)

Ca2ZrTiGe2O10
Space group P-1 (No. 2), 16 atoms in the conventional cell
Cell: a = 5.462 Å, b = 5.705 Å, c = 7.275 Å, α = 104.85 °, β = 101.62 °, γ = 107.18 °
Ca ×2 at 0.1638 0.8246 0.7929; neighbours 8 O at 2.29–2.90 Å
Zr ×1 at 0.5000 0.5000 0.5000; neighbours 6 O at 2.03–2.11 Å
Ti ×1 at 0.5000 0.5000 0.0000; neighbours 6 O at 1.85–2.03 Å
Ge ×2 at 0.1756 0.8130 0.2467; neighbours 4 O at 1.74–1.76 Å
O ×2 at 0.2166 0.1227 0.3932; neighbours 1 Ge at 1.74 Å, 1 Zr at 2.08 Å, 1 Ca at 2.38 Å
O ×2 at 0.1173 0.2673 0.9492; neighbours 1 Ge at 1.76 Å, 1 Ti at 2.02 Å, 2 Ca at 2.60–2.71 Å
O ×2 at 0.5769 0.1776 0.8760; neighbours 1 Ge at 1.76 Å, 1 Ti at 2.03 Å, 2 Ca at 2.38–2.54 Å
O ×2 at 0.1799 0.6120 0.3896; neighbours 1 Ge at 1.74 Å, 1 Zr at 2.11 Å, 2 Ca at 2.46–2.90 Å
O ×2 at 0.5913 0.4396 0.2384; neighbours 1 Ti at 1.85 Å, 1 Zr at 2.03 Å, 1 Ca at 2.29 Å
Volume 199.7 Å³ per formula unit, formation energy −3.013 eV/atom

---

CsGaS2
Space group C2/c (No. 15), 16 atoms in the conventional cell
Cell: a = 7.373 Å, b = 12.034 Å, c = 5.877 Å, β = 113.23 °
Cs ×4 at 0.5000 0.1440 0.7500; neighbours 8 S at 3.60–3.69 Å
Ga ×4 at 0.5000 0.4962 0.2500; neighbours 4 S at 2.28 Å
S ×8 at 0.1838 0.8982 0.5967; neighbours 2 Ga at 2.28 Å, 4 Cs at 3.60–3.69 Å
Volume 119.8 Å³ per formula unit, formation energy −1.284 eV/atom

---

V4O3F9
Space group P1 (No. 1), 16 atoms in the conventional cell
Cell: a = 5.119 Å, b = 5.271 Å, c = 8.804 Å, α = 105.76 °, β = 90.28 °, γ = 118.57 °
V ×1 at 0.2495 0.5036 0.7516; neighbours 4 F at 1.89 Å, 2 O at 1.99 Å
V ×1 at 0.5044 0.9810 0.5080; neighbours 2 O at 1.63–1.97 Å, 4 F at 1.92–1.99 Å
V ×1 at 0.7337 0.5192 0.2534; neighbours 1 O at 1.63 Å, 5 F at 1.91–2.04 Å
V ×1 at 0.9950 0.0233 0.9939; neighbours 1 O at 1.62 Å, 5 F at 1.90–2.02 Å
O ×1 at 0.0286 0.2298 0.8798; neighbours 2 V at 1.62–1.99 Å
O ×1 at 0.4728 0.7775 0.6237; neighbours 2 V at 1.63–1.99 Å
O ×1 at 0.5885 0.7344 0.3248; neighbours 2 V at 1.63–1.97 Å
F ×1 at 0.0838 0.7572 0.4203; neighbours 2 V at 1.92–1.94 Å
F ×1 at 0.0590 0.7353 0.8259; neighbours 2 V at 1.89–1.96 Å
F ×1 at 0.5631 0.7463 0.9310; neighbours 2 V at 1.90–1.95 Å
F ×1 at 0.4363 0.2691 0.6712; neighbours 2 V at 1.90–1.95 Å
F ×1 at 0.4213 0.2299 0.0743; neighbours 2 V at 1.93 Å
F ×1 at 0.5391 0.2428 0.3748; neighbours 2 V at 1.93–1.99 Å
F ×1 at 0.9635 0.7381 0.1155; neighbours 2 V at 1.91–2.02 Å
F ×1 at 0.9260 0.2543 0.1798; neighbours 2 V at 1.90–2.04 Å
F ×1 at 0.9353 0.2584 0.5721; neighbours 2 V at 1.91–1.94 Å
Volume 198.2 Å³ per formula unit, formation energy −2.937 eV/atom

---

UC4O7
Space group Pca2_1 (No. 29), 48 atoms in the conventional cell
Cell: a = 10.246 Å, b = 6.170 Å, c = 10.630 Å
U ×4 at 0.8775 0.7499 0.2589; neighbours 7 O at 1.82–2.66 Å
C ×4 at 0.2026 0.7520 0.4175; neighbours 1 O at 1.20 Å, 2 C at 1.53–1.55 Å
C ×4 at 0.8478 0.1600 0.5579; neighbours 1 O at 1.20 Å, 2 C at 1.52 Å
C ×4 at 0.2195 0.9361 0.5123; neighbours 1 O at 1.21 Å, 2 C at 1.52 Å
C ×4 at 0.8341 0.3447 0.4624; neighbours 1 O at 1.20 Å, 2 C at 1.53–1.55 Å
O ×4 at 0.6990 0.7384 0.2790; neighbours 1 U at 1.84 Å
O ×4 at 0.8929 0.5032 0.1659; neighbours 1 U at 1.82 Å
O ×4 at 0.1238 0.9883 0.8634; neighbours 1 U at 1.96 Å
O ×4 at 0.1172 0.6918 0.3489; neighbours 1 C at 1.20 Å, 1 U at 2.66 Å
O ×4 at 0.9198 0.1125 0.6429; neighbours 1 C at 1.20 Å, 1 U at 2.56 Å
O ×4 at 0.1508 0.0821 0.5487; neighbours 1 C at 1.21 Å, 1 U at 2.48 Å
O ×4 at 0.8956 0.5075 0.4421; neighbours 1 C at 1.20 Å, 1 U at 2.46 Å
Volume 168.0 Å³ per formula unit, formation energy −1.206 eV/atom